## Mixtures of solids and their lowest-energy products at 0 K (computed)

ZrCl4 + Ga: no products of lower energy found
ZnO + CuO: no products of lower energy found
WO2 + 2 Ca -> W + 2 CaO   −7.02 ± 0.1 eV

## Crystal structures of ZrC8N2Cl6 (±11 kJ/mol)

1) P1, 378.2 Å³ per formula unit, energy above the lowest 577.8 kJ/mol; a = 6.438 Å, b = 6.610 Å, c = 9.105 Å, α = 92.5 °, β = 101.2 °, γ = 94.6 °
   Zr: 4 Cl at 2.34–2.37 Å
   C: 1 to 3 C at 1.30–1.71 Å, 0 to 1 N at 1.40–1.60 Å, 0 to 1 Cl at 1.66–1.68 Å
   N: 3 C at 1.40–1.60 Å
   Cl: 0 to 1 Zr at 2.34–2.37 Å, 0 to 1 C at 1.66–1.68 Å

2) P1, 371.1 Å³ per formula unit, energy above the lowest 0.0 kJ/mol; a = 6.132 Å, b = 7.446 Å, c = 9.174 Å, α = 113.7 °, β = 102.0 °, γ = 92.8 °
   Zr: 5 Cl at 2.33–2.84 Å
   C: 0 to 3 C at 1.21–1.43 Å, 0 to 1 N at 1.18–1.34 Å, 0 to 1 Cl at 1.65–1.76 Å
   N: 2 C at 1.18–1.34 Å
   Cl: 0 to 1 Zr at 2.33–2.84 Å, 0 to 1 C at 1.65–1.76 Å

## Crystal structures of ZrNCl (±7 meV/atom)

A) P-3m1, 55.2 Å³ per formula unit, energy above the lowest 591 meV/atom
   Zr: 3 N at 2.07 Å, 3 Cl at 2.75 Å
   N: 3 Zr at 2.07 Å
   Cl: 3 Zr at 2.75 Å
B) R-3m, 51.4 Å³ per formula unit, energy above the lowest 0 meV/atom
   Zr: 4 N at 2.12–2.16 Å, 3 Cl at 2.74 Å
   N: 4 Zr at 2.12–2.16 Å
   Cl: 3 Zr at 2.74 Å
C) P-3m1, 56.2 Å³ per formula unit, energy above the lowest 287 meV/atom
   Zr: 3 N at 2.07 Å, 3 Cl at 2.69 Å
   N: 3 Zr at 2.07 Å
   Cl: 3 Zr at 2.69 Å

## Mixtures of solids and their lowest-energy products at 0 K

19 ZrCl4 + 38 Be -> 21 BeCl2 + Be17Zr2 + 17 ZrCl2   -17.12 ± 0.8 eV
HfS2 + Rh2S3: no products of lower energy found
4 SnF2 + 2 AsF5 -> 2 AsF3 + Sn3F8 + SnF4   -4.08 ± 0.17 eV
ZrTe2 + BaTe: no products of lower energy found
3 TcS2 + 10 Ni -> 3 Ni3S2 + Tc3Ni   -1.17 ± 0.6 eV
12 EuO + 6 Sn -> 4 Eu2O3 + Eu3Sn5 + EuSn   -2.27 ± 0.6 eV

ZrCl4 + Th = Zr + ThCl4   -2.21 ± 0.12 eV
PbI2 + NdI3: no products of lower energy found
Pr2Te3 + 23 PtTe = 2 PrPt5 + 13 PtTe2   -0.93 ± 1.2 eV
3 PbSe2 + P2Se5 = 4 Se + PbSe + 2 PbPSe3   -1.25 ± 0.6 eV

8 ZrCl4 + 7 Ti ⟶ Ti7Cl16 + 8 ZrCl2
Formation energies (eV): ZrCl4 -10.244; Ti 0.000; Ti7Cl16 -41.879; ZrCl2 -5.773.
ΔE = 1×(-41.879) + 8×(-5.773) − 8×(-10.244) − 7×(0.000) ≈ -6.11 ± 0.8 eV

BaI2 + AlI3: no products of lower energy found

TcCl4 + RuCl3: no products of lower energy found

HfBr4 + W: no products of lower energy found

## Crystal structures of ZrCl4O16

A) C2/c, 301.5 Å³ per formula unit, energy above the lowest 0 meV/atom; a = 12.560 Å, b = 7.741 Å, c = 13.112 Å, β = 108.9 °
   Zr: 8 O at 2.19 Å, 4 Cl at 2.84 Å
   Cl: 4 O at 1.40–1.51 Å, 1 Zr at 2.84 Å
   O: 1 Cl at 1.40–1.51 Å, 0 to 1 Zr at 2.19 Å
B) Cc, 320.3 Å³ per formula unit, energy above the lowest 90 meV/atom; a = 12.081 Å, b = 8.832 Å, c = 12.634 Å, β = 108.1 °
   Zr: 9 O at 2.12–2.65 Å, 3 Cl at 2.85–2.87 Å
   Cl: 1 to 4 O at 1.40–1.57 Å, 0 to 1 Zr at 2.85–2.87 Å
   O: 0 to 1 Cl at 1.40–1.57 Å, 0 to 1 Zr at 2.12–2.65 Å, 0 to 2 O at 1.34–1.38 Å
C) P1, 329.0 Å³ per formula unit, energy above the lowest 87 meV/atom; a = 7.847 Å, b = 7.873 Å, c = 12.979 Å, α = 74.5 °, β = 72.5 °, γ = 60.4 °
   Zr: 6 O at 1.89–2.29 Å, 3 Cl at 2.87–3.39 Å
   Cl: 3 to 4 O at 1.40–1.90 Å, 0 to 1 Zr at 2.87–3.39 Å
   O: 0 to 1 Cl at 1.40–1.90 Å, 0 to 1 O at 1.21–1.35 Å, 0 to 1 Zr at 1.89–2.29 Å
D) Cc, 317.6 Å³ per formula unit, energy above the lowest 188 meV/atom; a = 13.340 Å, b = 7.873 Å, c = 13.060 Å, β = 112.1 °
   Zr: 6 O at 1.83–2.40 Å, 3 Cl at 2.88–3.33 Å
   Cl: 3 to 4 O at 1.40–1.90 Å, 0 to 1 Zr at 2.88–3.33 Å
   O: 0 to 1 Cl at 1.40–1.90 Å, 0 to 1 Zr at 1.83–2.40 Å, 0 to 1 O at 1.18 Å

## Relaxed crystal structures (±0.05 eV/atom)

### ZrCo3
Space group P6_3/mmc (No. 194), 8 atoms in the conventional cell
Cell: a = 5.344 Å, c = 4.250 Å
Zr ×2 at 0.6667 0.3333 0.2500; neighbours 12 Co at 2.67–2.70 Å, 8 Zr at 3.75–4.25 Å
Co ×6 at 0.3063 0.1532 0.7500; neighbours 8 Co at 2.46–2.89 Å, 4 Zr at 2.67–2.70 Å
Volume 52.6 Å³ per formula unit, formation energy -0.166 eV/atom
Same arrangement of atoms: TbMn3

### Zr3Co
Space group Cmcm (No. 63), 16 atoms in the conventional cell
Cell: a = 3.249 Å, b = 10.774 Å, c = 8.984 Å
Zr ×4 at 0.5000 0.4197 0.2500; neighbours 3 Co at 2.64–3.30 Å, 12 Zr at 3.25–3.53 Å
Zr ×8 at 0.5000 0.1347 0.4440; neighbours 3 Co at 2.58–3.13 Å, 11 Zr at 3.07–3.53 Å
Co ×4 at 0.0000 0.2265 0.2500; neighbours 9 Zr at 2.58–3.30 Å, 2 Co at 3.25 Å
Volume 78.6 Å³ per formula unit, formation energy -0.196 eV/atom

### ZrCo
Space group Pm-3m (No. 221), 2 atoms in the conventional cell
Cell: a = 3.186 Å
Zr ×1 at 0.5000 0.5000 0.5000; neighbours 8 Co at 2.76 Å, 6 Zr at 3.19 Å
Co ×1 at 0.0000 0.0000 0.0000; neighbours 8 Zr at 2.76 Å, 6 Co at 3.19 Å
Volume 32.4 Å³ per formula unit, formation energy -0.333 eV/atom
Same arrangement of atoms: ScCo, TiPd, MnNi, ErPd

### Zr3Co
Space group Cmcm (No. 63), 16 atoms in the conventional cell
Cell: a = 7.672 Å, b = 10.132 Å, c = 4.025 Å
Zr ×8 at 0.8019 0.6190 0.7500; neighbours 4 Co at 2.60–3.40 Å, 13 Zr at 3.04–4.37 Å
Zr ×4 at 0.0000 0.8910 0.7500; neighbours 4 Co at 2.93–3.90 Å, 12 Zr at 2.99–4.03 Å
Co ×4 at 0.0000 0.3190 0.7500; neighbours 12 Zr at 2.60–3.90 Å
Volume 78.2 Å³ per formula unit, formation energy -0.088 eV/atom

### Cr
Space group P4_2/mnm (No. 136), 28 atoms in the conventional cell
Cell: a = 8.684 Å, c = 4.622 Å
Cr ×4 at 0.5966 0.4034 0.5000; neighbours 13 Cr at 2.37–2.95 Å
Cr ×8 at 0.8733 0.4729 0.5000; neighbours 14 Cr at 2.25–2.81 Å
Cr ×8 at 0.9573 0.7646 0.5000; neighbours 12 Cr at 2.37–3.41 Å
Cr ×8 at 0.7998 0.2002 0.2429; neighbours 13 Cr at 2.25–2.95 Å
Volume 12.4 Å³ per formula unit, formation energy 0.297 eV/atom
Same arrangement of atoms: Fe

### Cr
Space group Fddd (No. 70), 8 atoms in the conventional cell, origin choice 2
Cell: a = 2.419 Å, b = 4.938 Å, c = 8.128 Å
Cr ×8 at 0.8750 0.3750 0.3750; neighbours 14 Cr at 2.42–2.99 Å
Volume 12.1 Å³ per formula unit, formation energy 0.219 eV/atom

### Cr
Space group Im-3m (No. 229), 2 atoms in the conventional cell
Cell: a = 2.878 Å
Cr ×2 at 0.5000 0.5000 0.5000; neighbours 14 Cr at 2.49–2.88 Å
Volume 11.9 Å³ per formula unit, formation energy 0.000 eV/atom
Same arrangement of atoms: Gd, Sc, Nb, V

### Cr
Space group Pm-3n (No. 223), 8 atoms in the conventional cell
Cell: a = 4.585 Å
Cr ×2 at 0.0000 0.0000 0.0000; neighbours 12 Cr at 2.56 Å
Cr ×6 at 0.2500 0.0000 0.5000; neighbours 14 Cr at 2.29–2.81 Å
Volume 12.1 Å³ per formula unit, formation energy 0.116 eV/atom
Same arrangement of atoms: Rb, Na

## Crystal structures of Zr2Co (±1.9 kJ/mol)

1) I4/mcm, 55.0 Å³ per formula unit, relative energy 0.0 kJ/mol; a = 6.326 Å, c = 5.496 Å
   Zr (0.171, 0.671, 0.000): 4 Co at 2.72 Å, 11 Zr at 3.07–3.50 Å
   Co (0.500, 0.500, 0.750): 8 Zr at 2.72 Å, 2 Co at 2.75 Å
2) Fd-3m, 55.8 Å³ per formula unit, relative energy 9.4 kJ/mol; a = 12.135 Å; origin choice 2
   Zr (0.000, 0.750, 0.750): 6 Co at 2.73 Å, 12 Zr at 3.13–4.29 Å
   Zr (0.875, 0.375, 0.688): 4 Co at 2.67–3.10 Å, 10 Zr at 3.13–3.22 Å
   Co (0.778, 0.472, 0.472): 9 Zr at 2.67–3.10 Å, 3 Co at 3.31 Å

## Crystal structures of Mg6ZrCo (±7 meV/atom)

A) Amm2, 162.2 Å³ per formula unit, relative energy 8 meV/atom
   Mg: 8 Mg at 2.95–3.28 Å, 2 Zr at 2.99–3.34 Å, 2 Co at 3.10 Å
   Mg: 10 Mg at 2.99–3.28 Å, 2 Zr at 3.05 Å
   Mg: 8 Mg at 2.95–3.18 Å, 2 Co at 2.96–3.37 Å, 2 Zr at 3.09 Å
   Mg: 10 Mg at 2.99–3.18 Å, 2 Co at 3.04 Å
   Zr: 2 Co at 2.74 Å, 10 Mg at 2.99–3.34 Å
   Co: 2 Zr at 2.74 Å, 10 Mg at 2.96–3.37 Å

B) Pm, 161.5 Å³ per formula unit, relative energy 0 meV/atom
   Mg: 2 Co at 2.92–3.23 Å, 8 Mg at 2.92–3.23 Å, 2 Zr at 3.29–3.50 Å
   Mg: 1 Co at 2.93 Å, 8 Mg at 2.95–3.27 Å, 2 Zr at 3.02–3.20 Å
   Mg: 9 Mg at 2.91–3.27 Å, 2 Co at 2.93 Å, 2 Zr at 3.30 Å
   Mg: 7 Mg at 2.81–3.13 Å, 2 Co at 2.83 Å, 2 Zr at 3.15 Å
   Mg: 9 Mg at 2.86–3.17 Å, 2 Zr at 3.21 Å
   Mg: 7 Mg at 2.81–3.24 Å, 2 Co at 3.03 Å, 2 Zr at 3.03 Å
   Zr: 2 Co at 2.50–3.43 Å, 12 Mg at 3.02–3.50 Å
   Co: 2 Zr at 2.50–3.43 Å, 9 Mg at 2.83–3.23 Å